Relaxed crystal structures (calculated, ±0.05 eV/atom)

Cr7Mo3Ni20
Space group P1 (No. 1), 90 atoms in the conventional cell
Cell: a = 6.182 Å, b = 11.548 Å, c = 15.168 Å, α = 69.92 °, β = 89.12 °, γ = 89.24 °
Cr: neighbours 10 Ni at 2.45–2.58 Å, 0 to 3 Mo at 2.49–3.64 Å, 0 to 2 Cr at 2.44–2.53 Å
Ni: neighbours 7 Ni at 2.45–2.59 Å, 1 to 5 Cr at 2.45–2.58 Å, 0 to 4 Mo at 2.50–3.47 Å
Mo: neighbours 2 to 4 Cr at 2.49–3.64 Å, 10 to 11 Ni at 2.50–3.47 Å, 0 to 2 Mo at 2.57–3.63 Å
Volume 339.0 Å³ per formula unit, formation energy -0.017 eV/atom

Cr11Mo9Ni40
Space group P1 (No. 1), 60 atoms in the conventional cell
Cell: a = 6.221 Å, b = 9.146 Å, c = 12.578 Å, α = 87.66 °, β = 80.14 °, γ = 77.70 °
Cr ×1 at 0.0887 0.5451 0.1535; neighbours 1 Cr at 2.46 Å, 10 Ni at 2.48–2.58 Å, 2 Mo at 2.53–3.63 Å
Cr ×1 at 0.4991 0.2514 0.2511; neighbours 10 Ni at 2.47–2.57 Å, 1 Cr at 2.50 Å, 1 Mo at 2.54 Å
Cr ×1 at 0.7962 0.3994 0.2019; neighbours 2 Cr at 2.46–2.50 Å, 10 Ni at 2.48–2.54 Å, 2 Mo at 3.63 Å
Cr ×1 at 0.1109 0.0538 0.6472; neighbours 1 Cr at 2.43 Å, 10 Ni at 2.47–2.58 Å, 2 Mo at 2.58–3.65 Å
Cr ×1 at 0.0062 0.5036 0.4973; neighbours 10 Ni at 2.46–2.57 Å, 1 Cr at 2.47 Å, 1 Mo at 2.56 Å
Cr ×1 at 0.4003 0.1971 0.5998; neighbours 1 Cr at 2.43 Å, 10 Ni at 2.47–2.57 Å, 2 Mo at 2.57–3.61 Å
Cr ×1 at 0.3015 0.6492 0.4497; neighbours 10 Ni at 2.47–2.55 Å, 2 Cr at 2.47–2.53 Å, 1 Mo at 3.61 Å
Cr ×1 at 0.6007 0.8005 0.4006; neighbours 2 Cr at 2.46–2.53 Å, 10 Ni at 2.47–2.55 Å, 1 Mo at 3.64 Å
Cr ×1 at 0.8936 0.9463 0.3518; neighbours 10 Ni at 2.46–2.58 Å, 1 Cr at 2.46 Å, 1 Mo at 2.57 Å
Cr ×1 at 0.2979 0.1503 0.9499; neighbours 4 Mo at 2.49–3.64 Å, 10 Ni at 2.50–2.56 Å
Cr ×1 at 0.5049 0.7531 0.7475; neighbours 10 Ni at 2.48–2.57 Å, 3 Mo at 2.51–3.66 Å
Ni ×1 at 0.2950 0.9846 0.1179; neighbours 4 Mo at 2.50–2.59 Å, 7 Ni at 2.50–2.58 Å, 1 Cr at 2.55 Å
Ni ×1 at 0.5026 0.0835 0.4187; neighbours 4 Cr at 2.47–2.56 Å, 7 Ni at 2.49–2.54 Å, 1 Mo at 2.57 Å
Ni ×1 at 0.3965 0.5301 0.2704; neighbours 4 Cr at 2.47–2.58 Å, 7 Ni at 2.48–2.55 Å, 1 Mo at 2.54 Å
Ni ×1 at 0.7952 0.2340 0.3657; neighbours 7 Ni at 2.48–2.60 Å, 2 Mo at 2.50–2.55 Å, 3 Cr at 2.50–2.58 Å
Ni ×1 at 0.6977 0.6814 0.2211; neighbours 7 Ni at 2.47–2.55 Å, 3 Cr at 2.47–2.53 Å, 2 Mo at 2.57–2.60 Å
Ni ×1 at 0.0945 0.3851 0.3179; neighbours 4 Cr at 2.47–2.57 Å, 7 Ni at 2.50–2.54 Å, 1 Mo at 2.56 Å
Ni ×1 at 0.9950 0.8327 0.1717; neighbours 2 Cr at 2.46–2.58 Å, 7 Ni at 2.49–2.57 Å, 3 Mo at 2.53–2.61 Å
Ni ×1 at 0.4007 0.0355 0.7663; neighbours 7 Ni at 2.49–2.55 Å, 4 Cr at 2.50–2.54 Å, 1 Mo at 2.57 Å
Ni ×1 at 0.3002 0.4836 0.6142; neighbours 7 Ni at 2.49–2.56 Å, 3 Cr at 2.51–2.57 Å, 2 Mo at 2.51–2.55 Å
Ni ×1 at 0.7062 0.1846 0.7148; neighbours 7 Ni at 2.52–2.56 Å, 3 Mo at 2.53–2.55 Å, 2 Cr at 2.56 Å
Ni ×1 at 0.6010 0.6376 0.5656; neighbours 4 Cr at 2.48–2.57 Å, 7 Ni at 2.49–2.55 Å, 1 Mo at 2.56 Å
Ni ×1 at 0.0073 0.3337 0.6645; neighbours 7 Ni at 2.48–2.56 Å, 3 Cr at 2.51–2.56 Å, 2 Mo at 2.52–2.56 Å
Ni ×1 at 0.9038 0.7824 0.5136; neighbours 7 Ni at 2.47–2.56 Å, 4 Cr at 2.48–2.52 Å, 1 Mo at 2.52 Å
Ni ×1 at 0.2010 0.9329 0.4682; neighbours 4 Cr at 2.47–2.58 Å, 7 Ni at 2.48–2.55 Å, 1 Mo at 2.55 Å
Ni ×1 at 0.5908 0.1345 0.0710; neighbours 2 Cr at 2.47–2.55 Å, 7 Ni at 2.50–2.57 Å, 3 Mo at 2.55–2.60 Å
Ni ×1 at 0.5016 0.5863 0.9174; neighbours 7 Ni at 2.50–2.60 Å, 4 Mo at 2.51–2.59 Å, 1 Cr at 2.57 Å
Ni ×1 at 0.8991 0.2837 0.0204; neighbours 2 Cr at 2.48–2.54 Å, 7 Ni at 2.49–2.59 Å, 3 Mo at 2.53–2.58 Å
Ni ×1 at 0.7990 0.7346 0.8660; neighbours 7 Ni at 2.50–2.60 Å, 4 Mo at 2.52–2.59 Å, 1 Cr at 2.53 Å
Ni ×1 at 0.2003 0.4335 0.9703; neighbours 2 Cr at 2.48–2.54 Å, 7 Ni at 2.50–2.59 Å, 3 Mo at 2.53–2.62 Å
Ni ×1 at 0.1035 0.8858 0.8145; neighbours 7 Ni at 2.50–2.60 Å, 3 Mo at 2.52–2.54 Å, 2 Cr at 2.55 Å
Ni ×1 at 0.8917 0.1163 0.1850; neighbours 7 Ni at 2.48–2.56 Å, 3 Cr at 2.51–2.56 Å, 2 Mo at 2.52–2.57 Å
Ni ×1 at 0.1042 0.2175 0.4834; neighbours 7 Ni at 2.48–2.60 Å, 2 Mo at 2.49–2.55 Å, 3 Cr at 2.50–2.56 Å
Ni ×1 at 0.0008 0.6655 0.3329; neighbours 7 Ni at 2.47–2.52 Å, 5 Cr at 2.48–2.55 Å, 1 Mo at 3.47 Å
Ni ×1 at 0.3972 0.3654 0.4320; neighbours 4 Cr at 2.47–2.56 Å, 7 Ni at 2.48–2.55 Å, 1 Mo at 2.56 Å
Ni ×1 at 0.2992 0.8146 0.2864; neighbours 7 Ni at 2.49–2.58 Å, 3 Cr at 2.50–2.56 Å, 2 Mo at 2.51–2.56 Å
Ni ×1 at 0.6987 0.5182 0.3823; neighbours 7 Ni at 2.47–2.55 Å, 4 Cr at 2.48–2.57 Å, 1 Mo at 2.53 Å
Ni ×1 at 0.5985 0.9656 0.2364; neighbours 7 Ni at 2.50–2.57 Å, 3 Cr at 2.50–2.56 Å, 2 Mo at 2.52–2.55 Å
Ni ×1 at 0.0049 0.1653 0.8299; neighbours 2 Cr at 2.48–2.54 Å, 7 Ni at 2.50–2.59 Å, 3 Mo at 2.55–2.60 Å
Ni ×1 at 0.9022 0.6165 0.6782; neighbours 2 Cr at 2.46–2.54 Å, 7 Ni at 2.50–2.56 Å, 3 Mo at 2.55–2.60 Å
Ni ×1 at 0.3067 0.3137 0.7800; neighbours 2 Cr at 2.47–2.56 Å, 7 Ni at 2.49–2.59 Å, 3 Mo at 2.53–2.60 Å
Ni ×1 at 0.2070 0.7675 0.6294; neighbours 3 Cr at 2.47–2.57 Å, 7 Ni at 2.48–2.55 Å, 2 Mo at 2.54–2.56 Å
Ni ×1 at 0.6044 0.4695 0.7306; neighbours 7 Ni at 2.50–2.56 Å, 4 Mo at 2.50–2.61 Å, 1 Cr at 2.54 Å
Ni ×1 at 0.5022 0.9183 0.5810; neighbours 4 Cr at 2.48–2.53 Å, 7 Ni at 2.49–2.56 Å, 1 Mo at 2.55 Å
Ni ×1 at 0.8063 0.0663 0.5298; neighbours 3 Cr at 2.46–2.58 Å, 7 Ni at 2.50–2.55 Å, 2 Mo at 2.54–2.56 Å
Ni ×1 at 0.1954 0.2669 0.1332; neighbours 7 Ni at 2.49–2.55 Å, 4 Cr at 2.50–2.57 Å, 1 Mo at 2.56 Å
Ni ×1 at 0.0968 0.7134 0.9838; neighbours 7 Ni at 2.51–2.60 Å, 4 Mo at 2.52–2.59 Å, 1 Cr at 2.58 Å
Ni ×1 at 0.4975 0.4139 0.0868; neighbours 3 Cr at 2.50–2.58 Å, 7 Ni at 2.50–2.60 Å, 2 Mo at 2.52 Å
Ni ×1 at 0.3993 0.8664 0.9296; neighbours 2 Cr at 2.48–2.55 Å, 7 Ni at 2.50–2.57 Å, 3 Mo at 2.55–2.64 Å
Ni ×1 at 0.7996 0.5627 0.0362; neighbours 2 Cr at 2.49–2.51 Å, 7 Ni at 2.50–2.60 Å, 3 Mo at 2.53–2.59 Å
Ni ×1 at 0.6969 0.0166 0.8825; neighbours 7 Ni at 2.51–2.57 Å, 4 Mo at 2.52–2.58 Å, 1 Cr at 2.54 Å
Mo ×1 at 0.0016 0.0024 0.9995; neighbours 1 Cr at 2.49 Å, 10 Ni at 2.52–2.61 Å, 3 Mo at 2.59–3.65 Å
Mo ×1 at 0.1975 0.1002 0.3012; neighbours 10 Ni at 2.49–2.57 Å, 4 Cr at 2.54–3.64 Å
Mo ×1 at 0.3892 0.6954 0.1035; neighbours 11 Ni at 2.51–3.47 Å, 2 Cr at 2.53–3.63 Å, 2 Mo at 2.58–3.65 Å
Mo ×1 at 0.6954 0.8484 0.0519; neighbours 10 Ni at 2.52–2.58 Å, 2 Mo at 2.58 Å, 2 Cr at 3.63 Å
Mo ×1 at 0.7023 0.3519 0.5480; neighbours 10 Ni at 2.50–2.56 Å, 4 Cr at 2.56–3.65 Å
Mo ×1 at 0.2084 0.6034 0.7974; neighbours 1 Cr at 2.51 Å, 10 Ni at 2.51–2.62 Å, 3 Mo at 2.57–3.64 Å
Mo ×1 at 0.5961 0.2977 0.9015; neighbours 1 Cr at 2.50 Å, 10 Ni at 2.52–2.61 Å, 3 Mo at 2.58–3.64 Å
Mo ×1 at 0.9046 0.4498 0.8495; neighbours 10 Ni at 2.52–2.59 Å, 2 Mo at 2.57 Å, 2 Cr at 3.61–3.66 Å
Mo ×1 at 0.8046 0.9009 0.6973; neighbours 3 Cr at 2.51–3.61 Å, 10 Ni at 2.52–2.57 Å, 1 Mo at 3.63 Å
Volume 688.9 Å³ per formula unit, formation energy -0.027 eV/atom

Cr7Mo3Ni20
Space group P1 (No. 1), 60 atoms in the conventional cell
Cell: a = 6.183 Å, b = 6.183 Å, c = 18.831 Å, α = 90.12 °, β = 96.31 °, γ = 108.52 °
Cr ×1 at 0.7997 0.6000 0.7994; neighbours 10 Ni at 2.45–2.54 Å, 2 Cr at 2.51 Å
Cr ×1 at 0.2999 0.0999 0.7995; neighbours 10 Ni at 2.46–2.54 Å, 2 Cr at 2.51 Å
Cr ×1 at 0.5485 0.8484 0.7995; neighbours 10 Ni at 2.45–2.53 Å, 2 Cr at 2.51 Å
Cr ×1 at 0.0512 0.3514 0.7994; neighbours 10 Ni at 2.45–2.53 Å, 2 Cr at 2.51 Å
Cr ×1 at 0.5966 0.2053 0.6011; neighbours 10 Ni at 2.46–2.57 Å, 1 Cr at 2.46 Å, 1 Mo at 2.56 Å
Cr ×1 at 0.3501 0.4490 0.6013; neighbours 2 Cr at 2.46 Å, 10 Ni at 2.47–2.53 Å, 2 Mo at 3.60–3.62 Å
Cr ×1 at 0.1036 0.6956 0.6013; neighbours 10 Ni at 2.47–2.56 Å, 1 Cr at 2.47 Å, 1 Mo at 2.55 Å
Cr ×1 at 0.9002 0.3010 0.4018; neighbours 2 Cr at 2.46–2.48 Å, 10 Ni at 2.47–2.53 Å, 2 Mo at 3.61 Å
Cr ×1 at 0.6541 0.5442 0.4018; neighbours 1 Cr at 2.46 Å, 10 Ni at 2.47–2.56 Å, 1 Mo at 2.56 Å
Cr ×1 at 0.1483 0.0552 0.4018; neighbours 10 Ni at 2.47–2.56 Å, 1 Cr at 2.48 Å, 1 Mo at 2.54 Å
Cr ×1 at 0.4495 0.1504 0.1998; neighbours 4 Mo at 2.46–3.61 Å, 10 Ni at 2.51–2.55 Å
Cr ×1 at 0.4946 0.5030 0.9977; neighbours 10 Ni at 2.47–2.56 Å, 1 Cr at 2.47 Å, 1 Mo at 2.55 Å
Cr ×1 at 0.0043 0.9958 0.9978; neighbours 1 Cr at 2.46 Å, 10 Ni at 2.46–2.57 Å, 1 Mo at 2.56 Å
Cr ×1 at 0.2493 0.7507 0.9976; neighbours 2 Cr at 2.46 Å, 10 Ni at 2.47–2.53 Å, 2 Mo at 3.60–3.62 Å
Ni ×1 at 0.4001 0.4661 0.7333; neighbours 5 Cr at 2.47–2.52 Å, 7 Ni at 2.48–2.53 Å
Ni ×1 at 0.9006 0.9672 0.7349; neighbours 7 Ni at 2.46–2.55 Å, 1 Mo at 2.50 Å, 4 Cr at 2.51 Å
Ni ×1 at 0.1486 0.7177 0.7332; neighbours 5 Cr at 2.47–2.52 Å, 7 Ni at 2.48–2.53 Å
Ni ×1 at 0.6511 0.2156 0.7327; neighbours 7 Ni at 2.46–2.52 Å, 5 Cr at 2.46–2.54 Å
Ni ×1 at 0.2045 0.0669 0.5339; neighbours 4 Cr at 2.47–2.56 Å, 7 Ni at 2.48–2.54 Å, 1 Mo at 2.55 Å
Ni ×1 at 0.4476 0.8158 0.5356; neighbours 7 Ni at 2.48–2.57 Å, 3 Cr at 2.49–2.55 Å, 2 Mo at 2.50–2.54 Å
Ni ×1 at 0.9512 0.3199 0.5339; neighbours 4 Cr at 2.47–2.56 Å, 7 Ni at 2.49–2.54 Å, 1 Mo at 2.55 Å
Ni ×1 at 0.6976 0.5647 0.5339; neighbours 4 Cr at 2.47–2.56 Å, 7 Ni at 2.49–2.54 Å, 1 Mo at 2.55 Å
Ni ×1 at 0.5015 0.1693 0.3339; neighbours 7 Ni at 2.49–2.54 Å, 4 Cr at 2.50–2.56 Å, 1 Mo at 2.55 Å
Ni ×1 at 0.2485 0.4147 0.3354; neighbours 3 Cr at 2.49–2.55 Å, 7 Ni at 2.50–2.56 Å, 2 Mo at 2.54 Å
Ni ×1 at 0.7546 0.9170 0.3350; neighbours 7 Ni at 2.48–2.55 Å, 3 Cr at 2.50–2.56 Å, 2 Mo at 2.53–2.55 Å
Ni ×1 at 0.9976 0.6661 0.3356; neighbours 7 Ni at 2.48–2.56 Å, 3 Cr at 2.49–2.55 Å, 2 Mo at 2.54 Å
Ni ×1 at 0.5488 0.5129 0.1301; neighbours 2 Cr at 2.48–2.54 Å, 7 Ni at 2.48–2.61 Å, 3 Mo at 2.53–2.59 Å
Ni ×1 at 0.0505 0.0176 0.1301; neighbours 2 Cr at 2.47–2.55 Å, 7 Ni at 2.48–2.60 Å, 3 Mo at 2.52–2.58 Å
Ni ×1 at 0.2993 0.7687 0.1298; neighbours 2 Cr at 2.47–2.55 Å, 7 Ni at 2.49–2.58 Å, 3 Mo at 2.53–2.60 Å
Ni ×1 at 0.7966 0.2658 0.1316; neighbours 7 Ni at 2.48–2.58 Å, 4 Mo at 2.51–2.58 Å, 1 Cr at 2.53 Å
Ni ×1 at 0.3461 0.1153 0.9310; neighbours 4 Cr at 2.46–2.55 Å, 7 Ni at 2.49–2.55 Å, 1 Mo at 2.54 Å
Ni ×1 at 0.1020 0.3681 0.9306; neighbours 4 Cr at 2.45–2.56 Å, 7 Ni at 2.49–2.54 Å, 1 Mo at 2.55 Å
Ni ×1 at 0.5976 0.8627 0.9306; neighbours 4 Cr at 2.45–2.57 Å, 7 Ni at 2.49–2.54 Å, 1 Mo at 2.55 Å
Ni ×1 at 0.8501 0.6192 0.9305; neighbours 4 Cr at 2.45–2.56 Å, 7 Ni at 2.49–2.54 Å, 1 Mo at 2.55 Å
Ni ×1 at 0.7491 0.5809 0.6681; neighbours 4 Cr at 2.46–2.55 Å, 7 Ni at 2.49–2.54 Å, 1 Mo at 2.54 Å
Ni ×1 at 0.2539 0.0844 0.6681; neighbours 4 Cr at 2.46–2.56 Å, 7 Ni at 2.49–2.55 Å, 1 Mo at 2.54 Å
Ni ×1 at 0.4975 0.8319 0.6686; neighbours 4 Cr at 2.45–2.57 Å, 7 Ni at 2.49–2.54 Å, 1 Mo at 2.55 Å
Ni ×1 at 0.0021 0.3369 0.6681; neighbours 4 Cr at 2.46–2.56 Å, 7 Ni at 2.49–2.54 Å, 1 Mo at 2.54 Å
Ni ×1 at 0.5532 0.1857 0.4688; neighbours 4 Cr at 2.48–2.56 Å, 7 Ni at 2.49–2.55 Å, 1 Mo at 2.54 Å
Ni ×1 at 0.8040 0.9347 0.4677; neighbours 7 Ni at 2.48–2.57 Å, 3 Cr at 2.49–2.56 Å, 2 Mo at 2.50–2.54 Å
Ni ×1 at 0.2994 0.4308 0.4693; neighbours 4 Cr at 2.47–2.56 Å, 7 Ni at 2.49–2.54 Å, 1 Mo at 2.55 Å
Ni ×1 at 0.0470 0.6836 0.4693; neighbours 4 Cr at 2.47–2.56 Å, 7 Ni at 2.48–2.54 Å, 1 Mo at 2.55 Å
Ni ×1 at 0.8487 0.2832 0.2697; neighbours 2 Cr at 2.47–2.55 Å, 7 Ni at 2.49–2.58 Å, 3 Mo at 2.54–2.60 Å
Ni ×1 at 0.5996 0.5318 0.2694; neighbours 2 Cr at 2.48–2.54 Å, 7 Ni at 2.49–2.61 Å, 3 Mo at 2.52–2.59 Å
Ni ×1 at 0.1045 0.0338 0.2694; neighbours 2 Cr at 2.48–2.54 Å, 7 Ni at 2.48–2.60 Å, 3 Mo at 2.53–2.59 Å
Ni ×1 at 0.3510 0.7862 0.2679; neighbours 7 Ni at 2.48–2.58 Å, 4 Mo at 2.51–2.58 Å, 1 Cr at 2.53 Å
Ni ×1 at 0.9001 0.6359 0.0640; neighbours 7 Ni at 2.48–2.56 Å, 3 Cr at 2.49–2.55 Å, 2 Mo at 2.54 Å
Ni ×1 at 0.3969 0.1322 0.0657; neighbours 7 Ni at 2.48–2.54 Å, 4 Cr at 2.50–2.56 Å, 1 Mo at 2.55 Å
Ni ×1 at 0.6491 0.8789 0.0642; neighbours 7 Ni at 2.48–2.55 Å, 3 Cr at 2.49–2.55 Å, 2 Mo at 2.53 Å
Ni ×1 at 0.1512 0.3852 0.0642; neighbours 3 Cr at 2.49–2.56 Å, 7 Ni at 2.50–2.56 Å, 2 Mo at 2.54 Å
Ni ×1 at 0.6991 0.2326 0.8640; neighbours 7 Ni at 2.46–2.55 Å, 1 Mo at 2.50 Å, 4 Cr at 2.51 Å
Ni ×1 at 0.4506 0.4817 0.8657; neighbours 5 Cr at 2.47–2.52 Å, 7 Ni at 2.48–2.53 Å
Ni ×1 at 0.9489 0.9847 0.8663; neighbours 7 Ni at 2.46–2.52 Å, 5 Cr at 2.46–2.54 Å
Ni ×1 at 0.1994 0.7337 0.8657; neighbours 5 Cr at 2.47–2.52 Å, 7 Ni at 2.48–2.53 Å
Mo ×1 at 0.8515 0.9507 0.6014; neighbours 10 Ni at 2.50–2.55 Å, 4 Cr at 2.55–3.62 Å
Mo ×1 at 0.4002 0.8005 0.4019; neighbours 10 Ni at 2.50–2.55 Å, 4 Cr at 2.54–3.61 Å
Mo ×1 at 0.9496 0.6503 0.1998; neighbours 10 Ni at 2.54–2.56 Å, 2 Mo at 2.55 Å, 2 Cr at 3.61 Å
Mo ×1 at 0.6958 0.9041 0.1997; neighbours 1 Cr at 2.47 Å, 10 Ni at 2.52–2.59 Å, 3 Mo at 2.55–3.61 Å
Mo ×1 at 0.2048 0.3951 0.1998; neighbours 1 Cr at 2.46 Å, 10 Ni at 2.52–2.60 Å, 3 Mo at 2.56–3.61 Å
Mo ×1 at 0.7484 0.2492 0.9976; neighbours 10 Ni at 2.50–2.55 Å, 4 Cr at 2.55–3.62 Å
Volume 339.0 Å³ per formula unit, formation energy -0.016 eV/atom

Cr11Mo9Ni40
Space group P1 (No. 1), 120 atoms in the conventional cell
Cell: a = 7.688 Å, b = 11.269 Å, c = 16.824 Å, α = 73.00 °, β = 81.49 °, γ = 85.21 °
Cr: neighbours 0 to 2 Cr at 2.43–2.55 Å, 10 Ni at 2.45–2.60 Å, 0 to 4 Mo at 2.49–3.65 Å
Ni: neighbours 7 Ni at 2.46–2.60 Å, 0 to 5 Mo at 2.49–3.47 Å, 0 to 5 Cr at 2.45–2.60 Å
Mo: neighbours 10 to 12 Ni at 2.49–3.47 Å, 1 to 4 Cr at 2.49–3.65 Å, 0 to 3 Mo at 2.59–3.64 Å
Volume 688.7 Å³ per formula unit, formation energy -0.028 eV/atom

Cr8Mo15W2Ni50
Space group P1 (No. 1), 75 atoms in the conventional cell
Cell: a = 6.281 Å, b = 11.564 Å, c = 13.324 Å, α = 108.21 °, β = 98.59 °, γ = 100.44 °
Cr: neighbours 10 Ni at 2.47–2.61 Å, 1 to 4 Mo at 2.49–3.66 Å, 0 to 1 W at 2.56–3.65 Å, 0 to 1 Cr at 2.44 Å
Ni: neighbours 7 Ni at 2.48–2.61 Å, 0 to 3 Cr at 2.47–2.61 Å, 1 to 5 Mo at 2.50–2.63 Å, 0 to 2 W at 2.51–3.57 Å
Mo: neighbours 10 Ni at 2.50–2.63 Å, 0 to 3 Cr at 2.49–3.66 Å, 0 to 1 W at 2.60–3.65 Å, 1 to 4 Mo at 2.56–3.66 Å
W: neighbours 12 Ni at 2.51–3.57 Å, 1 to 2 Cr at 2.56–3.65 Å, 2 to 3 Mo at 2.60–3.65 Å
Volume 881.8 Å³ per formula unit, formation energy -0.044 eV/atom

Cr2Mo3O12
Space group Pbcn (No. 60), 68 atoms in the conventional cell
Cell: a = 12.652 Å, b = 9.200 Å, c = 9.262 Å
Cr ×8 at 0.6197 0.2502 0.5371; neighbours 6 O at 1.94–1.96 Å
Mo ×8 at 0.3544 0.0989 0.6225; neighbours 4 O at 1.76 Å
Mo ×4 at 0.0000 0.0232 0.7500; neighbours 4 O at 1.76 Å
O ×8 at 0.5217 0.8253 0.4184; neighbours 1 Mo at 1.76 Å, 1 Cr at 1.96 Å
O ×8 at 0.6415 0.9092 0.9022; neighbours 1 Mo at 1.76 Å, 1 Cr at 1.95 Å
O ×8 at 0.9023 0.0890 0.1729; neighbours 1 Mo at 1.76 Å, 1 Cr at 1.96 Å
O ×8 at 0.1768 0.3673 0.3050; neighbours 1 Mo at 1.76 Å, 1 Cr at 1.96 Å
O ×8 at 0.9400 0.1310 0.8832; neighbours 1 Mo at 1.76 Å, 1 Cr at 1.95 Å
O ×8 at 0.2595 0.8238 0.0071; neighbours 1 Mo at 1.76 Å, 1 Cr at 1.94 Å
Volume 269.5 Å³ per formula unit, formation energy -2.059 eV/atom

Cr14MoO24
Space group P-1 (No. 2), 39 atoms in the conventional cell
Cell: a = 4.997 Å, b = 5.348 Å, c = 16.528 Å, α = 83.78 °, β = 81.38 °, γ = 62.30 °
Cr ×2 at 0.7080 0.2756 0.8313; neighbours 6 O at 1.89–2.04 Å
Cr ×2 at 0.4385 0.8246 0.7903; neighbours 6 O at 1.89–2.06 Å
Cr ×2 at 0.4381 0.0383 0.5873; neighbours 6 O at 1.96–2.02 Å
Cr ×2 at 0.1917 0.5801 0.5377; neighbours 6 O at 1.96–2.01 Å
Cr ×2 at 0.0655 0.6579 0.7116; neighbours 6 O at 1.96–2.02 Å
Cr ×2 at 0.1806 0.8007 0.3379; neighbours 6 O at 1.96–2.02 Å
Cr ×2 at 0.9012 0.5920 0.0900; neighbours 6 O at 1.90–2.02 Å
Mo ×1 at 0.5000 0.5000 0.0000; neighbours 6 O at 1.87–2.00 Å
O ×2 at 0.7163 0.9979 0.7629; neighbours 4 Cr at 1.94–2.02 Å
O ×2 at 0.2450 0.9297 0.6879; neighbours 4 Cr at 1.97–2.02 Å
O ×2 at 0.1164 0.1072 0.8539; neighbours 3 Cr at 1.89–1.90 Å
O ×2 at 0.3933 0.3815 0.6383; neighbours 4 Cr at 1.97–2.01 Å
O ×2 at 0.2702 0.5446 0.8113; neighbours 4 Cr at 1.96–2.04 Å
O ×2 at 0.4598 0.7624 0.5139; neighbours 4 Cr at 1.96–2.01 Å
O ×2 at 0.7922 0.4825 0.7333; neighbours 4 Cr at 1.96–2.06 Å
O ×2 at 0.9877 0.6912 0.4378; neighbours 4 Cr at 1.96–2.02 Å
O ×2 at 0.8651 0.8571 0.6104; neighbours 4 Cr at 1.96–2.02 Å
O ×2 at 0.9111 0.3075 0.0175; neighbours 1 Mo at 1.87 Å, 2 Cr at 2.02 Å
O ×2 at 0.5150 0.2069 0.9392; neighbours 1 Mo at 1.92 Å, 2 Cr at 1.96–1.98 Å
O ×2 at 0.3425 0.3875 0.1091; neighbours 1 Mo at 2.00 Å, 3 Cr at 2.01–2.06 Å
Volume 386.3 Å³ per formula unit, formation energy -2.250 eV/atom

Rb2Cr2TiMo6O24
Space group P-1 (No. 2), 35 atoms in the conventional cell
Cell: a = 8.289 Å, b = 8.327 Å, c = 8.338 Å, α = 98.94 °, β = 98.73 °, γ = 99.44 °
Rb ×2 at 0.8061 0.8052 0.8032; neighbours 12 O at 3.03–3.54 Å
Ti ×1 at 0.5000 0.5000 0.0000; neighbours 6 O at 1.92–1.94 Å
Cr ×1 at 0.0000 0.5000 0.5000; neighbours 6 O at 1.94–1.96 Å
Cr ×1 at 0.5000 0.0000 0.5000; neighbours 6 O at 1.94–1.96 Å
Mo ×2 at 0.7872 0.3050 0.7665; neighbours 4 O at 1.71–1.80 Å
Mo ×2 at 0.7709 0.7886 0.3116; neighbours 4 O at 1.71–1.81 Å
Mo ×2 at 0.3066 0.7677 0.7874; neighbours 4 O at 1.71–1.81 Å
O ×2 at 0.9738 0.3030 0.8852; neighbours 1 Mo at 1.71 Å, 1 Rb at 3.27 Å
O ×2 at 0.8939 0.9737 0.3072; neighbours 1 Mo at 1.71 Å, 1 Rb at 3.18 Å
O ×2 at 0.3021 0.8914 0.9703; neighbours 1 Mo at 1.71 Å, 1 Rb at 3.24 Å
O ×2 at 0.6961 0.0970 0.6709; neighbours 1 Mo at 1.78 Å, 1 Cr at 1.96 Å, 1 Rb at 3.03 Å
O ×2 at 0.6693 0.6937 0.1025; neighbours 1 Mo at 1.81 Å, 1 Ti at 1.94 Å, 1 Rb at 3.10 Å
O ×2 at 0.0994 0.6624 0.7014; neighbours 1 Mo at 1.78 Å, 1 Cr at 1.96 Å, 1 Rb at 3.05 Å
O ×2 at 0.6592 0.4131 0.8842; neighbours 1 Mo at 1.80 Å, 1 Ti at 1.92 Å, 1 Rb at 3.50 Å
O ×2 at 0.8835 0.6628 0.4181; neighbours 1 Mo at 1.77 Å, 1 Cr at 1.94 Å, 1 Rb at 3.44 Å
O ×2 at 0.4072 0.8808 0.6568; neighbours 1 Mo at 1.76 Å, 1 Cr at 1.94 Å, 1 Rb at 3.54 Å
O ×2 at 0.8180 0.4223 0.6094; neighbours 1 Mo at 1.78 Å, 1 Cr at 1.95 Å, 1 Rb at 3.37 Å
O ×2 at 0.6122 0.8207 0.4279; neighbours 1 Mo at 1.78 Å, 1 Cr at 1.95 Å, 1 Rb at 3.32 Å
O ×2 at 0.4347 0.6156 0.8233; neighbours 1 Mo at 1.81 Å, 1 Ti at 1.94 Å, 1 Rb at 3.26 Å
Volume 551.5 Å³ per formula unit, formation energy -2.189 eV/atom